## Relaxed crystal structure (computed, ±0.03 eV/atom)

### LiBiSiO4
Space group P2_1/c (No. 14), 28 atoms in the conventional cell
Cell: a = 5.631 Å, b = 6.312 Å, c = 10.850 Å, β = 112.42 °
Li ×4 at 0.0797 0.1307 0.4279; neighbours 4 O at 1.96–2.08 Å
Si ×4 at 0.9082 0.1441 0.1401; neighbours 4 O at 1.63–1.66 Å
Bi ×4 at 0.5734 0.1159 0.8503; neighbours 7 O at 2.22–2.62 Å
O ×4 at 0.7743 0.1570 0.2495; neighbours 1 Si at 1.63 Å, 1 Li at 2.05 Å, 2 Bi at 2.34–2.52 Å
O ×4 at 0.7835 0.6208 0.2787; neighbours 1 Si at 1.63 Å, 2 Bi at 2.22–2.57 Å
O ×4 at 0.7798 0.9319 0.0492; neighbours 1 Si at 1.66 Å, 1 Li at 2.04 Å, 2 Bi at 2.33–2.62 Å
O ×4 at 0.8349 0.3323 0.0290; neighbours 1 Si at 1.63 Å, 2 Li at 1.96–2.08 Å, 1 Bi at 2.37 Å
Volume 89.1 Å³ per formula unit, formation energy -2.279 eV/atom